Relaxed crystal structure (calculated, machine-learned potential, ±0.03 eV/atom)

### MgFe2P2O10
Space group Cc (No. 9), 60 atoms in the conventional cell
Cell: a = 6.928 Å, b = 16.299 Å, c = 6.404 Å, β = 121.87 °
Mg ×4 at 0.6232 0.6041 0.4999
Fe ×4 at 0.1241 0.5018 0.7419
Fe ×4 at 0.8844 0.7478 0.2598
P ×4 at 0.1247 0.6659 0.9997
P ×4 at 0.6244 0.5824 0.9998
O ×4 at 0.4414 0.5224 0.9754
O ×4 at 0.6242 0.7939 0.9995
O ×4 at 0.0443 0.8643 0.2723
O ×4 at 0.4617 0.7789 0.5276
O ×4 at 0.8050 0.5217 0.0222
O ×4 at 0.7049 0.6351 0.2288
O ×4 at 0.1246 0.4546 0.0000
O ×4 at 0.7888 0.7788 0.4748
O ×4 at 0.9806 0.6109 0.7740
O ×4 at 0.2660 0.6099 0.2243
Volume 153.5 Å³ per formula unit, formation energy -2.079 eV/atom